Relaxed crystal structures (computed, machine-learned potential, ±0.05 eV per atom)

### KMo3O9
Space group C2/m (No. 12), 52 atoms in the conventional cell
Cell: a = 14.124 Å, b = 7.700 Å, c = 6.349 Å, β = 92.74 °
K ×4; neighbours 11 O at 2.63–3.39 Å
Mo ×8; neighbours 6 O at 1.68–2.27 Å
Mo ×4; neighbours 6 O at 1.70–2.36 Å
O ×8; neighbours 3 Mo at 1.95–2.27 Å, 1 K at 2.86 Å
O ×8; neighbours 1 Mo at 1.68 Å, 2 K at 2.85–3.00 Å
O ×4; neighbours 2 Mo at 1.88 Å, 2 K at 3.39 Å
O ×4; neighbours 1 Mo at 1.70 Å, 1 K at 2.63 Å
O ×4; neighbours 1 Mo at 1.70 Å, 1 K at 2.78 Å
O ×4; neighbours 2 Mo at 1.87 Å, 1 K at 3.22 Å
O ×4; neighbours 4 Mo at 2.05–2.36 Å
Volume 172.4 Å³ per formula unit, formation energy -26.95 eV per formula unit

### Zn3Cu2Si3O12
Space group Ia-3d (No. 230), 160 atoms in the conventional cell
Cell: a = 11.532 Å
Zn ×24; neighbours 8 O at 2.21–2.32 Å
Cu ×16; neighbours 6 O at 1.94 Å
Si ×24; neighbours 4 O at 1.64 Å
O ×96; neighbours 1 Si at 1.64 Å, 1 Cu at 1.94 Å, 2 Zn at 2.21–2.32 Å
Volume 191.7 Å³ per formula unit, formation energy -39.48 eV per formula unit
Same arrangement of atoms: Na3Sc2V3O12, Li3Nd3Te2O12, Y3Sc3Ga2O12, Li3Pr3Te2O12

### LiNi2O3
Space group C2/c (No. 15), 48 atoms in the conventional cell
Cell: a = 4.997 Å, b = 8.663 Å, c = 9.534 Å, β = 100.26 °
Li ×4; neighbours 6 O at 2.04–2.18 Å
Li ×4; neighbours 6 O at 2.05–2.21 Å
Ni ×4; neighbours 6 O at 1.89–2.07 Å
Ni ×8; neighbours 6 O at 2.01–2.06 Å
Ni ×4; neighbours 6 O at 2.02–2.04 Å
O ×8; neighbours 4 Ni at 1.89–2.06 Å, 2 Li at 2.08–2.21 Å
O ×8; neighbours 4 Ni at 2.01–2.07 Å, 2 Li at 2.04 Å
O ×8; neighbours 4 Ni at 1.89–2.05 Å, 2 Li at 2.05–2.18 Å
Volume 50.8 Å³ per formula unit, formation energy -8.69 eV per formula unit

### Rb8Cu6As8S19
Space group P2_1 (No. 4), 82 atoms in the conventional cell
Cell: a = 11.709 Å, b = 9.120 Å, c = 19.681 Å, β = 95.32 °
Rb ×2; neighbours 8 S at 3.33–4.20 Å
Rb ×2; neighbours 7 S at 3.15–3.63 Å
Rb ×2; neighbours 8 S at 3.19–3.72 Å
Rb ×2; neighbours 8 S at 3.21–4.04 Å
Rb ×2; neighbours 9 S at 3.20–4.11 Å
Rb ×2; neighbours 7 S at 3.25–3.88 Å
Rb ×2; neighbours 7 S at 3.25–3.79 Å
Rb ×2; neighbours 8 S at 3.38–4.00 Å
Cu ×2; neighbours 3 S at 2.28–2.33 Å, 1 As at 2.40 Å
Cu ×2; neighbours 3 S at 2.30–2.36 Å, 1 As at 2.40 Å
Cu ×2; neighbours 3 S at 2.31–2.32 Å, 1 As at 2.38 Å
Cu ×2; neighbours 3 S at 2.30–2.33 Å, 1 As at 2.39 Å
Cu ×2; neighbours 3 S at 2.29–2.35 Å, 1 As at 2.41 Å
Cu ×2; neighbours 3 S at 2.31–2.35 Å, 1 As at 2.59 Å
As ×2; neighbours 3 S at 2.19–2.31 Å, 1 Cu at 2.59 Å
As ×2; neighbours 3 S at 2.22–2.29 Å, 1 Cu at 2.41 Å
As ×2; neighbours 3 S at 2.21–2.33 Å
As ×2; neighbours 3 S at 2.20–2.29 Å, 1 Cu at 2.38 Å
As ×2; neighbours 3 S at 2.21–2.30 Å, 1 Cu at 2.39 Å
As ×2; neighbours 3 S at 2.21–2.30 Å, 1 Cu at 2.40 Å
As ×2; neighbours 3 S at 2.21–2.33 Å
As ×2; neighbours 3 S at 2.21–2.29 Å, 1 Cu at 2.40 Å
S ×2; neighbours 1 As at 2.21 Å, 1 Cu at 2.31 Å, 4 Rb at 3.25–3.71 Å
S ×2; neighbours 2 As at 2.26–2.33 Å, 4 Rb at 3.33–3.73 Å
S ×2; neighbours 1 As at 2.21 Å, 1 Cu at 2.31 Å, 4 Rb at 3.25–3.68 Å
S ×2; neighbours 2 As at 2.30–2.33 Å, 3 Rb at 3.23–3.58 Å
S ×2; neighbours 1 As at 2.21 Å, 1 Cu at 2.32 Å, 4 Rb at 3.21–3.49 Å
S ×2; neighbours 1 As at 2.24 Å, 2 Cu at 2.31–2.33 Å, 3 Rb at 3.47–3.88 Å
S ×2; neighbours 1 As at 2.21 Å, 1 Cu at 2.36 Å, 4 Rb at 3.15–3.77 Å
S ×2; neighbours 1 As at 2.24 Å, 2 Cu at 2.32 Å, 2 Rb at 3.25–3.52 Å
S ×2; neighbours 1 As at 2.20 Å, 1 Cu at 2.31 Å, 4 Rb at 3.19–4.20 Å
S ×2; neighbours 1 As at 2.19 Å, 1 Cu at 2.35 Å, 3 Rb at 3.23–3.71 Å
S ×2; neighbours 1 As at 2.22 Å, 2 Cu at 2.28–2.30 Å, 2 Rb at 3.38–3.55 Å
S ×2; neighbours 1 As at 2.21 Å, 1 Cu at 2.30 Å, 4 Rb at 3.27–4.00 Å
S ×2; neighbours 2 As at 2.29–2.31 Å, 2 Rb at 3.21–3.44 Å
S ×2; neighbours 1 As at 2.22 Å, 1 Cu at 2.34 Å, 4 Rb at 3.52–3.90 Å
S ×2; neighbours 2 As at 2.29 Å, 3 Rb at 3.56–4.11 Å
S ×2; neighbours 1 As at 2.22 Å, 2 Cu at 2.30 Å, 2 Rb at 3.33–3.35 Å
S ×2; neighbours 2 As at 2.29 Å, 3 Rb at 3.55–4.04 Å
S ×2; neighbours 1 As at 2.22 Å, 1 Cu at 2.35 Å, 3 Rb at 3.21–3.62 Å
S ×2; neighbours 1 As at 2.21 Å, 1 Cu at 2.29 Å, 4 Rb at 3.26–3.90 Å
Volume 1046.2 Å³ per formula unit, formation energy -28.83 eV per formula unit

### PtN2
Space group P1 (No. 1), 6 atoms in the conventional cell
Cell: a = 2.697 Å, b = 2.697 Å, c = 16.152 Å, α = 89.73 °, β = 86.19 °, γ = 60.02 °
Pt ×1; neighbours 6 Pt at 2.70 Å
Pt ×1; neighbours 6 Pt at 2.70 Å
N ×1; neighbours 1 N at 1.09 Å
N ×1; neighbours 1 N at 1.09 Å
N ×1; neighbours 1 N at 1.10 Å
N ×1; neighbours 1 N at 1.10 Å
Volume 50.8 Å³ per formula unit, formation energy 1.93 eV per formula unit

### Y6Cu15P16
Space group P1 (No. 1), 37 atoms in the conventional cell
Cell: a = 3.966 Å, b = 6.954 Å, c = 22.546 Å, α = 81.88 °, β = 88.00 °, γ = 89.86 °
Y ×1; neighbours 6 P at 2.81–2.93 Å, 7 Cu at 2.94–3.73 Å, 6 Y at 3.97–4.01 Å
Y ×1; neighbours 6 P at 2.79–2.93 Å, 7 Cu at 2.96–3.27 Å, 6 Y at 3.97–4.01 Å
Y ×1; neighbours 6 P at 2.83–2.90 Å, 7 Cu at 3.00–3.72 Å, 6 Y at 3.89–4.12 Å
Y ×1; neighbours 6 P at 2.82–2.85 Å, 7 Cu at 3.09–3.26 Å, 6 Y at 3.89–4.12 Å
Y ×1; neighbours 6 P at 2.73–2.96 Å, 6 Cu at 3.06–3.96 Å, 6 Y at 3.79–4.23 Å
Y ×1; neighbours 6 P at 2.74–2.96 Å, 4 Cu at 3.22–3.30 Å, 6 Y at 3.79–4.23 Å
Cu ×1; neighbours 5 P at 2.35–2.39 Å, 3 Y at 3.24–3.39 Å
Cu ×1; neighbours 5 P at 2.35–2.40 Å, 3 Y at 3.22–3.31 Å
Cu ×1; neighbours 3 P at 2.33–2.53 Å, 3 Cu at 2.62–2.86 Å, 1 Y at 3.96 Å
Cu ×1; neighbours 5 P at 2.32–2.46 Å, 1 Cu at 2.80 Å, 3 Y at 3.06–3.30 Å
Cu ×1; neighbours 3 P at 2.31–2.39 Å, 5 Cu at 2.51–3.04 Å, 3 Y at 3.02–3.13 Å
Cu ×1; neighbours 3 P at 2.33–2.36 Å, 5 Cu at 2.66–2.90 Å, 3 Y at 3.14–3.16 Å
Cu ×1; neighbours 3 P at 2.30–2.39 Å, 5 Cu at 2.48–3.04 Å, 3 Y at 3.05–3.15 Å
Cu ×1; neighbours 3 P at 2.33–2.36 Å, 5 Cu at 2.66–2.90 Å, 3 Y at 3.17–3.19 Å
Cu ×1; neighbours 4 P at 2.27–2.46 Å, 2 Cu at 2.62–2.86 Å, 3 Y at 3.02–3.17 Å
Cu ×1; neighbours 4 P at 2.29–2.46 Å, 3 Y at 3.00–3.09 Å
Cu ×1; neighbours 4 P at 2.25–2.41 Å, 3 Y at 2.94–3.01 Å
Cu ×1; neighbours 4 P at 2.26–2.39 Å, 3 Y at 2.96–3.02 Å
Cu ×1; neighbours 3 P at 2.29–2.72 Å, 9 Cu at 2.53–2.93 Å, 1 Y at 3.27 Å
Cu ×1; neighbours 2 P at 2.24–2.26 Å, 8 Cu at 2.48–3.03 Å, 2 Y at 3.72 Å
Cu ×1; neighbours 4 P at 2.29–2.98 Å, 9 Cu at 2.51–3.03 Å, 1 Y at 3.26 Å
P ×1; neighbours 6 Cu at 2.26–2.68 Å, 3 Y at 2.84–2.88 Å
P ×1; neighbours 5 Cu at 2.29–2.98 Å, 3 Y at 2.83 Å
P ×1; neighbours 6 Cu at 2.24–2.72 Å, 3 Y at 2.82–2.88 Å
P ×1; neighbours 4 Cu at 2.29–2.34 Å, 3 Y at 2.79–2.81 Å
P ×1; neighbours 2 Cu at 2.33 Å, 3 Y at 2.73–2.77 Å
P ×1; neighbours 1 P at 2.18 Å, 2 Cu at 2.44–2.46 Å, 3 Y at 2.75–2.82 Å
P ×1; neighbours 1 P at 2.25 Å, 3 Cu at 2.36–2.39 Å, 3 Y at 2.90–2.96 Å
P ×1; neighbours 1 P at 2.25 Å, 3 Cu at 2.35–2.40 Å, 3 Y at 2.81–2.88 Å
P ×1; neighbours 1 P at 2.24 Å, 3 Cu at 2.25–2.39 Å, 3 Y at 2.93 Å
P ×1; neighbours 1 P at 2.23 Å, 3 Cu at 2.26–2.41 Å, 3 Y at 2.92 Å
P ×1; neighbours 4 Cu at 2.27–2.38 Å, 3 Y at 2.85 Å
P ×1; neighbours 1 P at 2.27 Å, 3 Cu at 2.31–2.46 Å, 3 Y at 2.82–2.90 Å
P ×1; neighbours 2 P at 2.24 Å, 3 Cu at 2.35 Å
P ×1; neighbours 2 P at 2.23–2.25 Å, 3 Cu at 2.32–2.35 Å
P ×1; neighbours 2 P at 2.15–2.18 Å, 2 Cu at 2.32–2.46 Å
P ×1; neighbours 2 P at 2.15–2.27 Å, 3 Cu at 2.31–2.53 Å
Volume 615.1 Å³ per formula unit, formation energy -20.51 eV per formula unit